L12Re5C15, L = La, Ce, Tb, Dy and Er, space group P-62m (No. 189) (calculated, ±1.2 kcal/mol per atom)

compound,a (Å),c (Å),L–C distance (Å),energy of formation (kcal/mol)
La12Re5C15,11.133,5.438,2.54,-228
Ce12Re5C15,10.905,5.287,2.44,-282
Tb12Re5C15,10.705,5.080,2.35,-324
Dy12Re5C15,10.666,5.040,2.33,-335
Er12Re5C15,10.597,4.984,2.30,-352


J23Ir7Cd4, J = La, Ce, Pr, Nd and Sm, space group P6_3mc (No. 186) (±5 kJ/mol per atom)

| compound | a (Å) | c (Å) | volume per formula unit (Å³) | J–Ir distance (Å) | formation energy from the elements (kJ/mol) |
| --- | --- | --- | --- | --- | --- |
| La23Ir7Cd4 | 10.142 | 22.788 | 1015.0 | 2.88 | −1350 |
| Ce23Ir7Cd4 | 9.918 | 22.287 | 949.2 | 2.83 | −1499 |
| Pr23Ir7Cd4 | 9.917 | 22.304 | 949.8 | 2.82 | −1522 |
| Nd23Ir7Cd4 | 9.867 | 22.186 | 935.2 | 2.80 | −1557 |
| Sm23Ir7Cd4 | 9.789 | 21.985 | 912.1 | 2.79 | −1611 |